## Relaxed crystal structure (calculated, from a machine-learned potential, ±0.03 eV/atom)

MgMnV2O6
Space group Cm (No. 8), 20 atoms in the conventional cell
Cell: a = 10.386 Å, b = 3.828 Å, c = 6.938 Å, β = 101.69 °
Mg ×2 at 0.3395 0.5000 0.1723
Mn ×2 at 0.1325 0.0000 0.9213
V ×2 at 0.2831 0.5000 0.6859
V ×2 at 0.1826 0.0000 0.3585
O ×2 at 0.2062 0.5000 0.9096
O ×2 at 0.3010 0.0000 0.1957
O ×2 at 0.4436 0.5000 0.7561
O ×2 at 0.0342 0.0000 0.2061
O ×2 at 0.2260 0.5000 0.4022
O ×2 at 0.2266 0.0000 0.6423
Volume 135.1 Å³ per formula unit, formation energy -2.527 eV/atom


## Relaxed crystal structure (±0.7 kcal/mol per atom)

### MgMn3V2O10
Space group P1 (No. 1), 16 atoms in the conventional cell
Cell: a = 5.125 Å, b = 5.238 Å, c = 7.472 Å, α = 101.38 °, β = 108.29 °, γ = 102.23 °
Mg ×1 at 0.7916 0.5316 0.4062
Mn ×1 at 0.4978 0.0043 0.9882
Mn ×1 at 0.1090 0.3213 0.0953
Mn ×1 at 0.8685 0.6921 0.8942
V ×1 at 0.2710 0.9184 0.3107
V ×1 at 0.7479 0.1009 0.6785
O ×1 at 0.9086 0.9361 0.1335
O ×1 at 0.2630 0.7041 0.0354
O ×1 at 0.6832 0.8846 0.4525
O ×1 at 0.5489 0.8074 0.7665
O ×1 at 0.1070 0.5557 0.3151
O ×1 at 0.8455 0.4367 0.6556
O ×1 at 0.4570 0.2293 0.2151
O ×1 at 0.3268 0.0974 0.5363
O ×1 at 0.7243 0.3088 0.9395
O ×1 at 0.0761 0.0838 0.8360
Volume 178.4 Å³ per formula unit, formation energy -832 kcal/mol